# Crystal structures (calculated, ±3 kJ/mol per atom)

NaBaP3O9
Space group P2_12_12_1 (No. 19), 56 atoms in the conventional cell
Cell: a = 5.736 Å, b = 11.020 Å, c = 12.240 Å
Ba ×4 at 0.4030 0.8917 0.5823; neighbours 11 O at 2.66–3.63 Å
Na ×4 at 0.3985 0.5245 0.6354; neighbours 6 O at 2.31–2.54 Å
P ×4 at 0.1023 0.8486 0.8568; neighbours 4 O at 1.48–1.63 Å
P ×4 at 0.9091 0.7005 0.6856; neighbours 4 O at 1.48–1.60 Å
P ×4 at 0.1148 0.5875 0.8711; neighbours 4 O at 1.48–1.62 Å
O ×4 at 0.9905 0.9394 0.9283; neighbours 1 P at 1.48 Å, 1 Na at 2.54 Å, 1 Ba at 2.72 Å
O ×4 at 0.3316 0.8734 0.8057; neighbours 1 P at 1.48 Å, 1 Na at 2.39 Å, 1 Ba at 2.77 Å
O ×4 at 0.6832 0.6933 0.6269; neighbours 1 P at 1.48 Å, 1 Na at 2.48 Å, 2 Ba at 2.77–3.00 Å
O ×4 at 0.1219 0.6963 0.6154; neighbours 1 P at 1.49 Å, 1 Na at 2.48 Å, 2 Ba at 2.72–2.89 Å
O ×4 at 0.3430 0.5620 0.8195; neighbours 1 P at 1.48 Å, 1 Na at 2.31 Å, 1 Ba at 2.66 Å
O ×4 at 0.3946 0.2789 0.4207; neighbours 2 P at 1.59 Å
O ×4 at 0.5851 0.1804 0.2599; neighbours 2 P at 1.60–1.63 Å, 1 Ba at 3.63 Å
O ×4 at 0.5821 0.4031 0.2768; neighbours 2 P at 1.60–1.62 Å, 1 Ba at 3.39 Å
O ×4 at 0.4782 0.5002 0.4521; neighbours 1 P at 1.48 Å, 1 Na at 2.31 Å, 2 Ba at 2.74–3.53 Å
Volume 193.4 Å³ per formula unit, formation energy -3722 kJ/mol

NaBaY2P2O8
Space group P-1 (No. 2), 14 atoms in the conventional cell
Cell: a = 4.988 Å, b = 5.062 Å, c = 10.592 Å, α = 87.92 °, β = 88.74 °, γ = 61.51 °
Ba ×1 at 0.0000 0.0000 0.0000; neighbours 12 O at 2.88–3.00 Å
Na ×1 at 0.0000 0.0000 0.5000
Y ×2 at 0.3394 0.3474 0.6734; neighbours 3 O at 2.16 Å
P ×2 at 0.3340 0.3222 0.1753; neighbours 4 O at 1.50–1.55 Å
O ×2 at 0.3327 0.3272 0.0332; neighbours 1 P at 1.50 Å, 3 Ba at 2.88–3.00 Å
O ×2 at 0.3123 0.0445 0.2291; neighbours 1 P at 1.55 Å, 1 Y at 2.16 Å, 1 Ba at 2.98 Å
O ×2 at 0.6327 0.3039 0.2243; neighbours 1 P at 1.55 Å, 1 Y at 2.16 Å, 1 Ba at 2.96 Å
O ×2 at 0.0617 0.6102 0.2262; neighbours 1 P at 1.55 Å, 1 Y at 2.17 Å, 1 Ba at 2.97 Å
Volume 234.9 Å³ per formula unit, formation energy -3690 kJ/mol

NaBaPrWO6
Space group F-43m (No. 216), 40 atoms in the conventional cell
Cell: a = 8.083 Å
Ba ×4 at 0.7500 0.7500 0.7500; neighbours 12 O at 2.86 Å
Na ×4 at 0.0000 0.0000 0.0000; neighbours 6 O at 2.14 Å
Pr ×4 at 0.7500 0.7500 0.2500; neighbours 12 O at 2.86 Å
W ×4 at 0.0000 0.5000 0.0000; neighbours 6 O at 1.90 Å
O ×24 at 0.7648 0.5000 0.0000; neighbours 1 W at 1.90 Å, 1 Na at 2.14 Å, 2 Pr at 2.86 Å, 2 Ba at 2.86 Å
Volume 132.0 Å³ per formula unit, formation energy -2675 kJ/mol
Same arrangement of atoms: BaCaGdBiO6, SrCaDyFeO6, SrEuFeHfO6, SrPrMnNbO6